Reactions of Nb2O5 with oxides of the lanthanides (calculated, machine-learned potential, ±18 kJ/mol)

element  reaction                     energy per formula unit of product (kJ/mol)  change in volume (%)
La       3 La2O3 + Nb2O5 → 2 La3NbO7  -164                                         0.5
Pr       3 Pr2O3 + Nb2O5 → 2 Pr3NbO7  -150                                         -8.6
Nd       3 Nd2O3 + Nb2O5 → 2 Nd3NbO7  -145                                         -7.5
Sm       3 Sm2O3 + Nb2O5 → 2 Sm3NbO7  -132                                         -6.4
Eu       3 Eu2O3 + Nb2O5 → 2 Eu3NbO7  -118                                         -6.2
Gd       3 Gd2O3 + Nb2O5 → 2 Gd3NbO7  -118                                         -5.8
Tb       3 Tb2O3 + Nb2O5 → 2 Tb3NbO7  -110                                         -5.6
Dy       3 Dy2O3 + Nb2O5 → 2 Dy3NbO7  -51                                          -5.0
Lu       3 Lu2O3 + Nb2O5 → 2 Lu3NbO7  -9                                           -4.9

Reactions of SO3 with oxides of the alkali metals (±0.3 eV)

- Li: reaction Li2O + 2 SO3 → Li2S2O7, energy per formula unit of product -4.70 eV, change in volume 1.6 %
- Na: reaction Na2O + 2 SO3 → Na2S2O7, energy per formula unit of product -6.41 eV, change in volume -5.1 %
- K: reaction K2O + 2 SO3 → K2S2O7, energy per formula unit of product -7.66 eV, change in volume -4.8 %
- Rb: reaction Rb2O + 2 SO3 → Rb2S2O7, energy per formula unit of product -7.90 eV, change in volume -1.3 %

Reactions of P2O5 with oxides of the alkali metals (±1.9 kcal/mol)

element  reaction               energy per formula unit of product (kcal/mol)
Li       Li2O + P2O5 ⟶ 2 LiPO3  -44
Na       Na2O + P2O5 ⟶ 2 NaPO3  -61
K        K2O + P2O5 ⟶ 2 KPO3    -72
Rb       Rb2O + P2O5 ⟶ 2 RbPO3  -76
Cs       Cs2O + P2O5 ⟶ 2 CsPO3  -75

Reactions of TeO2 with oxides of the 3d metals (±14 kcal/mol)

element: Mn, Co, Ni, Zn
reaction: MnO + 6 TeO2 → MnTe6O13, CoO + 6 TeO2 → CoTe6O13, NiO + 6 TeO2 → NiTe6O13, ZnO + 6 TeO2 → ZnTe6O13
energy per formula unit of product (kcal/mol): -18, -13, -8, -7
change in volume (%): -1.6, -4.8, -3.9, -4.7

Reactions of CoO with oxides of the pnictogens (±14 kJ/mol)

P: reaction P2O5 + CoO ⟶ CoP2O6; energy per formula unit of product -210 kJ/mol; change in volume 1.9 %. As: reaction As2O5 + CoO ⟶ CoAs2O6; energy per formula unit of product -148 kJ/mol; change in volume -18.3 %. Sb: reaction Sb2O5 + CoO ⟶ CoSb2O6; energy per formula unit of product -167 kJ/mol; change in volume -2.4 %.

Reactions of UO3 with oxides of the alkali metals (±16 kJ/mol)

| element | reaction | reaction energy per formula unit formed (kJ/mol) |
| --- | --- | --- |
| Li | 2 Li2O + UO3 ⟶ Li4UO5 | -221 |
| Na | 2 Na2O + UO3 ⟶ Na4UO5 | -413 |
| K | 2 K2O + UO3 ⟶ K4UO5 | -475 |

Reactions of Al2O3 with oxides of the alkali metals (±0.3 eV)

Na: reaction Na2O + 11 Al2O3 = 2 NaAl11O17; energy per formula unit of product -0.36 eV. K: reaction K2O + 11 Al2O3 = 2 KAl11O17; energy per formula unit of product -1.37 eV. Rb: reaction Rb2O + 11 Al2O3 = 2 RbAl11O17; energy per formula unit of product -1.49 eV.

Reactions of CrO3 with oxides of the alkali metals (±0.18 eV)

element  reaction                  reaction energy per formula unit formed (eV)  change in volume (%)
Li       Li2O + 2 CrO3 ⟶ Li2Cr2O7  -2.41                                         -9.5
Na       Na2O + 2 CrO3 ⟶ Na2Cr2O7  -4.05                                         -1.0
K        K2O + 2 CrO3 ⟶ K2Cr2O7    -5.48                                         -1.4
Rb       Rb2O + 2 CrO3 ⟶ Rb2Cr2O7  -5.83                                         -0.7

Reactions of Dy2O3 with oxides of the 4d metals (±4 kcal/mol)

element  reaction                    energy per formula unit of product (kcal/mol)  change in volume (%)
Zr       2 ZrO2 + Dy2O3 -> Dy2Zr2O7  2                                              −0.7
Mo       2 MoO2 + Dy2O3 -> Dy2Mo2O7  9                                              −4.0
Ru       2 RuO2 + Dy2O3 -> Dy2Ru2O7  −10                                            −5.0

Reactions of Ga2O3 with oxides of the lanthanides (±0.2 eV)

element  reaction                    energy per formula unit of product (eV)  change in volume (%)
La       2 La2O3 + Ga2O3 ⟶ La4Ga2O9  -1.04                                    13.2
Pr       2 Pr2O3 + Ga2O3 ⟶ Pr4Ga2O9  -0.70                                    4.2
Nd       2 Nd2O3 + Ga2O3 ⟶ Nd4Ga2O9  -0.63                                    4.2
Gd       2 Gd2O3 + Ga2O3 ⟶ Gd4Ga2O9  -0.24                                    3.5